Crystal structures of MgZn5 (computed, from a machine-learned potential, ±4 kJ/mol)

A) R32, 93.7 Å³ per formula unit, relative energy 5.9 kJ/mol; a = 4.757 Å, c = 14.352 Å
   Mg: 12 Zn at 2.75–2.87 Å
   Zn: 9 to 10 Zn at 2.74–2.91 Å, 2 to 3 Mg at 2.75–2.87 Å

B) P-6m2, 95.2 Å³ per formula unit, relative energy 29.5 kJ/mol; a = 2.906 Å, c = 13.024 Å
   Mg: 6 Zn at 2.85 Å, 6 Mg at 2.91 Å
   Zn: 9 to 12 Zn at 2.69–2.91 Å, 0 to 3 Mg at 2.85 Å

C) C2/m, 95.3 Å³ per formula unit, relative energy 0.0 kJ/mol; a = 18.946 Å, b = 5.056 Å, c = 8.823 Å, β = 115.5 °
   Mg: 13 to 14 Zn at 2.87–3.21 Å, 2 to 3 Mg at 3.21–3.22 Å
   Zn: 6 to 10 Zn at 2.49–3.03 Å, 1 to 5 Mg at 2.87–3.21 Å

D) Amm2, 94.0 Å³ per formula unit, relative energy 13.9 kJ/mol; a = 4.545 Å, b = 2.877 Å, c = 14.375 Å
   Mg: 10 Zn at 2.80–2.86 Å, 2 Mg at 2.88 Å
   Zn: 8 to 12 Zn at 2.71–2.88 Å, 0 to 4 Mg at 2.80–2.86 Å

E) Cm, 93.9 Å³ per formula unit, relative energy 14.1 kJ/mol; a = 10.376 Å, b = 2.843 Å, c = 6.627 Å, β = 106.2 °
   Mg: 10 Zn at 2.78–2.87 Å, 2 Mg at 2.84 Å
   Zn: 9 to 11 Zn at 2.70–2.87 Å, 1 to 3 Mg at 2.78–2.87 Å

F) P-62m, 93.5 Å³ per formula unit, relative energy 2.2 kJ/mol; a = 4.983 Å, c = 4.350 Å
   Mg: 12 Zn at 2.83–2.88 Å
   Zn: 8 to 9 Zn at 2.69–2.88 Å, 2 to 3 Mg at 2.83–2.88 Å

---

Crystal structures of Mg5Zn

A) P-62m, 125.8 Å³ per formula unit, energy above the lowest 0.6 kJ/mol; a = 5.388 Å, c = 5.003 Å
   Mg (0.000, 0.678, 0.500): 10 Mg at 3.01–3.16 Å, 2 Zn at 3.05 Å
   Mg (0.667, 0.333, 0.000): 9 Mg at 3.10 Å, 3 Zn at 3.11 Å
   Zn (0.000, 0.000, 0.000): 12 Mg at 3.05–3.11 Å

B) Amm2, 126.3 Å³ per formula unit, energy above the lowest 1.4 kJ/mol; a = 5.023 Å, b = 3.156 Å, c = 15.936 Å
   Mg (0.000, 0.500, 0.500): 12 Mg at 3.11–3.16 Å
   Mg (0.000, 0.500, 0.171): 8 Mg at 3.00–3.16 Å, 4 Zn at 3.08 Å
   Mg (0.000, 0.000, 0.332): 10 Mg at 3.00–3.16 Å, 2 Zn at 3.06 Å
   Mg (0.500, 0.500, 0.062): 2 Zn at 3.01 Å, 10 Mg at 3.06–3.30 Å
   Mg (0.500, 0.500, 0.380): 2 Zn at 2.97 Å, 10 Mg at 3.06–3.30 Å
   Zn (0.500, 0.000, 0.222): 10 Mg at 2.97–3.08 Å

C) P-6m2, 127.8 Å³ per formula unit, energy above the lowest 1.5 kJ/mol; a = 3.156 Å, c = 14.816 Å
   Mg (0.333, 0.667, 0.352): 3 Zn at 2.85 Å, 9 Mg at 3.16–3.18 Å
   Mg (0.000, 0.000, 0.176): 12 Mg at 3.16–3.18 Å
   Mg (0.333, 0.667, 0.000): 12 Mg at 3.16–3.18 Å
   Zn (0.000, 0.000, 0.500): 6 Mg at 2.85 Å

D) Cm, 126.5 Å³ per formula unit, energy above the lowest 0.0 kJ/mol; a = 11.399 Å, b = 3.162 Å, c = 7.296 Å, β = 105.8 °
   Mg (0.995, 0.000, 0.021): 2 Zn at 2.95 Å, 10 Mg at 3.05–3.39 Å
   Mg (0.681, 0.000, 0.335): 3 Zn at 2.97–3.25 Å, 9 Mg at 2.99–3.16 Å
   Mg (0.546, 0.500, 0.585): 2 Zn at 2.94 Å, 10 Mg at 3.08–3.39 Å
   Mg (0.836, 0.500, 0.671): 11 Mg at 3.05–3.19 Å, 1 Zn at 3.10 Å
   Mg (0.719, 0.000, 0.945): 10 Mg at 2.99–3.23 Å, 2 Zn at 3.08 Å
   Zn (0.888, 0.500, 0.276): 10 Mg at 2.94–3.25 Å